Relaxed crystal structure (calculated, ±1.2 kcal/mol per atom)

### Zr3Pt
Space group P6_3/mmc (No. 194), 8 atoms in the conventional cell
Cell: a = 5.986 Å, c = 5.149 Å
Zr ×6 at 0.3459 0.1730 0.7500; neighbours 12 Zr at 2.88–4.26 Å, 4 Pt at 2.99–3.06 Å
Pt ×2 at 0.6667 0.3333 0.2500; neighbours 12 Zr at 2.99–3.06 Å
Volume 79.9 Å³ per formula unit, formation energy -36 kcal/mol